# Polymorphs of SmCuSi (calculated, from a machine-learned potential, ±1.9 kJ/mol)

a) P-6m2, 58.3 Å³ per formula unit, energy above the lowest 11.6 kJ/mol; a = 4.102 Å, c = 3.998 Å
   Sm (0.667, 0.333, 0.500): 6 Si at 3.10 Å, 6 Cu at 3.10 Å, 8 Sm at 4.00–4.10 Å
   Cu (0.000, 0.000, 0.000): 3 Si at 2.37 Å, 6 Sm at 3.10 Å
   Si (0.333, 0.667, 0.000): 3 Cu at 2.37 Å, 6 Sm at 3.10 Å

b) P6_3/mmc, 57.8 Å³ per formula unit, energy above the lowest 0.0 kJ/mol; a = 4.169 Å, c = 7.684 Å
   Sm (0.000, 0.000, 0.500): 6 Cu at 3.08 Å, 6 Si at 3.08 Å, 8 Sm at 3.84–4.17 Å
   Cu (0.333, 0.667, 0.250): 3 Si at 2.41 Å, 6 Sm at 3.08 Å
   Si (0.667, 0.333, 0.250): 3 Cu at 2.41 Å, 6 Sm at 3.08 Å